## Crystal structures (computed, from a machine-learned potential, ±1.2 kcal/mol per atom)

### LiCoP2O7
Space group P-1 (No. 2), 22 atoms in the conventional cell
Cell: a = 6.162 Å, b = 6.329 Å, c = 6.723 Å, α = 84.46 °, β = 67.40 °, γ = 81.24 °
Li ×2 at 0.2919 0.9920 0.1685; neighbours 4 O at 1.88–2.06 Å
Co ×2 at 0.9038 0.3563 0.2164; neighbours 6 O at 1.86–2.10 Å
P ×2 at 0.3437 0.3946 0.3520; neighbours 4 O at 1.51–1.58 Å
P ×2 at 0.2119 0.1317 0.7659; neighbours 4 O at 1.48–1.59 Å
O ×2 at 0.6022 0.4055 0.2071; neighbours 1 P at 1.52 Å, 1 Co at 1.86 Å
O ×2 at 0.7830 0.6851 0.7745; neighbours 1 P at 1.52 Å, 1 Co at 1.93 Å, 1 Li at 2.06 Å
O ×2 at 0.2241 0.5998 0.4644; neighbours 1 P at 1.51 Å, 1 Co at 2.01 Å
O ×2 at 0.9395 0.0301 0.2491; neighbours 1 P at 1.52 Å, 1 Li at 2.01 Å, 1 Co at 2.04 Å
O ×2 at 0.3895 0.0437 0.8605; neighbours 1 P at 1.48 Å, 2 Li at 1.88–1.93 Å
O ×2 at 0.6439 0.7887 0.4735; neighbours 2 P at 1.58 Å
O ×2 at 0.9501 0.6686 0.1192; neighbours 1 P at 1.55 Å, 2 Co at 2.05–2.10 Å
Volume 119.5 Å³ per formula unit, formation energy -566 kcal/mol

### PrMnCoGe2
Space group I-4m2 (No. 119), 10 atoms in the conventional cell
Cell: a = 4.043 Å, c = 10.592 Å
Pr ×2 at 0.5000 0.0000 0.2500; neighbours 10 Ge at 3.14–4.00 Å, 4 Mn at 3.33 Å, 4 Co at 3.33 Å, 4 Pr at 4.04 Å
Mn ×2 at 0.0000 0.0000 0.5000; neighbours 4 Ge at 2.43 Å, 4 Co at 2.86 Å, 4 Pr at 3.33 Å
Co ×2 at 0.5000 0.5000 0.5000; neighbours 4 Ge at 2.43 Å, 4 Mn at 2.86 Å, 4 Pr at 3.33 Å
Ge ×4 at 0.0000 0.5000 0.3719; neighbours 2 Co at 2.43 Å, 2 Mn at 2.43 Å, 1 Ge at 2.58 Å, 5 Pr at 3.14–4.00 Å
Volume 86.6 Å³ per formula unit, formation energy -75 kcal/mol

### Sn21H14Cl16O20
Space group R32 (No. 155), 213 atoms in the conventional cell
Cell: a = 9.930 Å, c = 43.414 Å
Sn ×6 at 0.3333 0.6667 0.3641; neighbours 3 O at 2.13 Å, 3 Cl at 3.35 Å
Sn ×6 at 0.3333 0.6667 0.5989; neighbours 3 O at 2.22 Å, 3 Cl at 3.25 Å
Sn ×6 at 0.0000 0.0000 0.4082; neighbours 3 O at 2.18 Å, 3 Cl at 3.38 Å
Sn ×9 at 0.0677 0.4010 0.6667; neighbours 2 O at 2.11 Å, 2 Cl at 2.91 Å
Sn ×18 at 0.5886 0.9233 0.4284; neighbours 2 O at 2.15–2.19 Å, 4 Cl at 2.52–3.32 Å
Sn ×18 at 0.7048 0.5569 0.4638; neighbours 3 O at 2.13–2.30 Å, 3 Cl at 3.07–3.31 Å
H ×6 at 0.3333 0.6667 0.4904; neighbours 1 O at 0.97 Å
H ×18 at 0.0976 0.2037 0.3471; neighbours 1 O at 0.97 Å
H ×18 at 0.1367 0.1571 0.4602; neighbours 1 O at 0.98 Å
Cl ×3 at 0.0000 0.0000 0.5000
Cl ×9 at 0.3674 0.3674 0.5000; neighbours 6 Sn at 3.07–3.31 Å
Cl ×18 at 0.9985 0.6671 0.3732; neighbours 2 Sn at 2.52–3.35 Å
Cl ×18 at 0.6643 0.6593 0.3990; neighbours 6 Sn at 2.91–3.38 Å
O ×6 at 0.3333 0.6667 0.5127; neighbours 1 H at 0.97 Å, 3 Sn at 2.30 Å
O ×18 at 0.4828 0.8359 0.5630; neighbours 4 Sn at 2.13–2.27 Å
O ×18 at 0.1753 0.1717 0.4390; neighbours 1 H at 0.98 Å, 2 Sn at 2.15–2.18 Å
O ×18 at 0.8386 0.8324 0.6660; neighbours 1 H at 0.97 Å, 2 Sn at 2.11–2.13 Å
Volume 1235.9 Å³ per formula unit, formation energy -2100 kcal/mol

* * *

## Crystal structure (±4 kJ/mol per atom)

### Ba2YPaO6
Space group Fm-3m (No. 225), 40 atoms in the conventional cell
Cell: a = 8.759 Å
Ba ×8 at 0.7500 0.7500 0.7500; neighbours 12 O at 3.10 Å
Y ×4 at 0.0000 0.0000 0.0000; neighbours 6 O at 2.22 Å
Pa ×4 at 0.5000 0.5000 0.5000; neighbours 6 O at 2.16 Å
O ×24 at 0.2464 0.5000 0.0000; neighbours 1 Pa at 2.16 Å, 1 Y at 2.22 Å, 4 Ba at 3.10 Å
Volume 168.0 Å³ per formula unit, formation energy -3571 kJ/mol
Same arrangement of atoms: Rb2AgGaBr6, K2CuMoBr6, Sr2NdUO6, Cs2KTlBr6